# Crystal structures (computed, ±0.03 eV/atom)

### LiMnS2O8
Space group P1 (No. 1), 36 atoms in the conventional cell
Cell: a = 8.110 Å, b = 8.153 Å, c = 8.794 Å, α = 90.57 °, β = 117.32 °, γ = 118.30 °
Li ×1 at 0.6955 0.8219 0.5325; neighbours 6 O at 1.89–2.41 Å
Li ×1 at 0.4180 0.8187 0.6375; neighbours 4 O at 1.90–2.00 Å
Li ×1 at 0.0334 0.2044 0.6362; neighbours 4 O at 1.92–2.02 Å
Mn ×1 at 0.2909 0.6475 0.9448; neighbours 6 O at 1.88–2.26 Å
Mn ×1 at 0.7170 0.3592 0.0690; neighbours 6 O at 1.89–2.13 Å
Mn ×1 at 0.2997 0.1524 0.4493; neighbours 6 O at 1.89–2.20 Å
S ×1 at 0.2114 0.9487 0.7523; neighbours 4 O at 1.45–1.49 Å
S ×1 at 0.4856 0.5237 0.7458; neighbours 4 O at 1.42–1.51 Å
S ×1 at 0.7778 0.2499 0.7509; neighbours 4 O at 1.45–1.49 Å
S ×1 at 0.2159 0.7641 0.2606; neighbours 4 O at 1.45–1.49 Å
S ×1 at 0.5038 0.4697 0.2397; neighbours 4 O at 1.43–1.51 Å
S ×1 at 0.8052 0.0532 0.2527; neighbours 4 O at 1.45–1.49 Å
O ×1 at 0.6138 0.8995 0.0903; neighbours 1 S at 1.45 Å, 1 Mn at 2.12 Å
O ×1 at 0.2145 0.7180 0.0975; neighbours 1 S at 1.47 Å, 1 Mn at 1.90 Å
O ×1 at 0.0334 0.9794 0.7012; neighbours 1 S at 1.45 Å, 2 Li at 1.93–2.06 Å
O ×1 at 0.3597 0.4752 0.0568; neighbours 1 S at 1.51 Å, 1 Mn at 1.88 Å
O ×1 at 0.2542 0.9443 0.6057; neighbours 1 S at 1.49 Å, 1 Li at 1.96 Å, 1 Mn at 2.20 Å
O ×1 at 0.1440 0.7533 0.7827; neighbours 1 S at 1.49 Å, 1 Mn at 1.91 Å
O ×1 at 0.3705 0.6148 0.7653; neighbours 1 S at 1.50 Å, 1 Li at 2.00 Å, 1 Mn at 2.02 Å
O ×1 at 0.6229 0.6413 0.6831; neighbours 1 S at 1.42 Å, 1 Li at 2.05 Å
O ×1 at 0.9811 0.3618 0.7487; neighbours 1 S at 1.47 Å, 1 Li at 1.92 Å, 1 Mn at 2.26 Å
O ×1 at 0.2922 0.9745 0.2979; neighbours 1 S at 1.49 Å, 1 Mn at 1.92 Å
O ×1 at 0.3688 0.7346 0.4099; neighbours 1 S at 1.45 Å, 2 Li at 1.90–2.06 Å
O ×1 at 0.6741 0.6624 0.3576; neighbours 1 S at 1.43 Å, 1 Li at 1.89 Å
O ×1 at 0.2998 0.3255 0.6125; neighbours 1 S at 1.51 Å, 1 Mn at 2.00 Å, 1 Li at 2.02 Å
O ×1 at 0.6117 0.2819 0.6115; neighbours 1 S at 1.49 Å, 1 Mn at 1.92 Å
O ×1 at 0.7030 0.0460 0.7201; neighbours 1 S at 1.45 Å, 2 Li at 1.92–2.41 Å
O ×1 at 0.9944 0.6463 0.2270; neighbours 1 S at 1.45 Å, 1 Mn at 2.13 Å
O ×1 at 0.3592 0.3507 0.3002; neighbours 1 S at 1.45 Å, 1 Mn at 2.11 Å
O ×1 at 0.6013 0.3646 0.2118; neighbours 1 S at 1.49 Å, 1 Mn at 1.89 Å
O ×1 at 0.8675 0.2478 0.2227; neighbours 1 S at 1.49 Å, 1 Mn at 1.92 Å
O ×1 at 0.7757 0.0493 0.4036; neighbours 1 S at 1.45 Å, 2 Li at 1.92–2.17 Å
O ×1 at 0.6044 0.4993 0.9184; neighbours 1 S at 1.45 Å, 1 Mn at 1.95 Å
O ×1 at 0.9919 0.0302 0.2935; neighbours 1 S at 1.49 Å, 1 Mn at 1.89 Å
O ×1 at 0.8315 0.3356 0.9286; neighbours 1 S at 1.48 Å, 1 Mn at 1.91 Å
O ×1 at 0.4126 0.0969 0.9134; neighbours 1 S at 1.45 Å, 1 Mn at 2.09 Å
Volume 145.0 Å³ per formula unit, formation energy -1.795 eV/atom

### Li2Mn2S3O12
Space group C2/c (No. 15), 76 atoms in the conventional cell
Cell: a = 13.189 Å, b = 8.752 Å, c = 8.736 Å, β = 116.51 °
Li ×8 at 0.2256 0.8968 0.5466; neighbours 4 O at 1.96–2.11 Å
Mn ×8 at 0.3820 0.7514 0.9858; neighbours 6 O at 2.08–2.26 Å
S ×8 at 0.3506 0.1035 0.8186; neighbours 4 O at 1.45–1.50 Å
S ×4 at 0.5000 0.5653 0.7500; neighbours 4 O at 1.45–1.48 Å
O ×8 at 0.0845 0.9690 0.8878; neighbours 1 S at 1.48 Å, 1 Li at 2.11 Å, 1 Mn at 2.17 Å
O ×8 at 0.3104 0.1842 0.9274; neighbours 1 S at 1.46 Å, 2 Li at 1.96 Å
O ×8 at 0.3164 0.9415 0.8031; neighbours 1 S at 1.48 Å, 1 Li at 2.05 Å, 1 Mn at 2.20 Å
O ×8 at 0.2936 0.1656 0.6396; neighbours 1 S at 1.50 Å, 2 Mn at 2.21–2.26 Å
O ×8 at 0.4385 0.6603 0.8170; neighbours 1 S at 1.45 Å, 1 Mn at 2.08 Å
O ×8 at 0.4718 0.1204 0.8807; neighbours 1 S at 1.45 Å, 1 Mn at 2.08 Å
Volume 225.6 Å³ per formula unit, formation energy -1.978 eV/atom

### LiMnS2O8
Space group Pc (No. 7), 96 atoms in the conventional cell
Cell: a = 9.382 Å, b = 8.766 Å, c = 13.204 Å, β = 90.42 °
Li ×2 at 0.9377 0.0509 0.6177; neighbours 4 O at 1.85–2.13 Å
Li ×2 at 0.5590 0.5418 0.6210; neighbours 5 O at 1.88–2.43 Å
Li ×2 at 0.2218 0.8043 0.8756; neighbours 5 O at 1.92–2.44 Å
Li ×2 at 0.0429 0.4712 0.3788; neighbours 6 O at 1.95–2.35 Å
Mn ×2 at 0.8586 0.1394 0.8713; neighbours 6 O at 1.87–2.26 Å
Mn ×2 at 0.6367 0.6369 0.8714; neighbours 6 O at 1.89–2.25 Å
Mn ×2 at 0.3686 0.1361 0.6298; neighbours 6 O at 1.91–2.19 Å
Mn ×2 at 0.1355 0.6391 0.6279; neighbours 6 O at 1.89–2.21 Å
S ×2 at 0.9270 0.1858 0.2719; neighbours 4 O at 1.44–1.50 Å
S ×2 at 0.8351 0.5697 0.5055; neighbours 4 O at 1.43–1.50 Å
S ×2 at 0.6606 0.0681 0.5026; neighbours 4 O at 1.43–1.51 Å
S ×2 at 0.5757 0.3133 0.7758; neighbours 4 O at 1.41–1.54 Å
S ×2 at 0.4274 0.8156 0.7265; neighbours 4 O at 1.43–1.50 Å
S ×2 at 0.3327 0.5680 0.9956; neighbours 4 O at 1.44–1.50 Å
S ×2 at 0.1634 0.0674 0.9976; neighbours 4 O at 1.43–1.50 Å
S ×2 at 0.0763 0.6867 0.2267; neighbours 4 O at 1.43–1.53 Å
O ×2 at 0.9891 0.5417 0.5176; neighbours 1 S at 1.47 Å, 1 Li at 2.00 Å, 1 Mn at 2.17 Å
O ×2 at 0.9923 0.2564 0.6438; neighbours 1 S at 1.43 Å, 1 Li at 1.90 Å
O ×2 at 0.9911 0.7797 0.6708; neighbours 1 S at 1.50 Å, 1 Mn at 1.92 Å
O ×2 at 0.9279 0.0145 0.2732; neighbours 1 S at 1.50 Å, 1 Mn at 1.98 Å, 1 Li at 2.13 Å
O ×2 at 0.7974 0.5140 0.9098; neighbours 1 S at 1.50 Å, 1 Mn at 1.92 Å, 1 Li at 2.35 Å
O ×2 at 0.8088 0.2665 0.9844; neighbours 1 S at 1.48 Å, 1 Mn at 1.92 Å
O ×2 at 0.7837 0.2443 0.2737; neighbours 1 S at 1.44 Å, 1 Mn at 2.16 Å
O ×2 at 0.7541 0.5227 0.5909; neighbours 1 S at 1.43 Å, 1 Li at 1.88 Å
O ×2 at 0.7456 0.0252 0.5886; neighbours 1 S at 1.43 Å, 1 Li at 1.85 Å
O ×2 at 0.7220 0.2575 0.7713; neighbours 1 S at 1.46 Å, 1 Mn at 2.11 Å
O ×2 at 0.6884 0.2338 0.4806; neighbours 1 S at 1.50 Å, 1 Mn at 1.89 Å
O ×2 at 0.7063 0.0132 0.9078; neighbours 1 S at 1.51 Å, 1 Mn at 1.87 Å
O ×2 at 0.5806 0.4883 0.7706; neighbours 1 S at 1.54 Å, 1 Mn at 1.93 Å, 1 Li at 2.04 Å
O ×2 at 0.5083 0.7188 0.1729; neighbours 1 S at 1.52 Å, 1 Mn at 1.91 Å, 1 Li at 2.43 Å
O ×2 at 0.5015 0.7476 0.6438; neighbours 1 S at 1.43 Å, 1 Li at 1.91 Å
O ×2 at 0.5097 0.0421 0.5163; neighbours 1 S at 1.45 Å, 1 Mn at 2.17 Å
O ×2 at 0.4844 0.5370 0.9838; neighbours 1 S at 1.46 Å, 1 Li at 2.06 Å, 1 Mn at 2.25 Å
O ×2 at 0.4936 0.7384 0.3584; neighbours 1 S at 1.41 Å
O ×2 at 0.4898 0.7746 0.8277; neighbours 1 S at 1.50 Å, 1 Mn at 1.92 Å
O ×2 at 0.4334 0.9850 0.7245; neighbours 1 S at 1.49 Å, 1 Mn at 1.92 Å
O ×2 at 0.2901 0.5130 0.5900; neighbours 1 S at 1.49 Å, 1 Mn at 1.89 Å
O ×2 at 0.3084 0.7342 0.0156; neighbours 1 S at 1.50 Å, 1 Mn at 1.97 Å, 1 Li at 2.11 Å
O ×2 at 0.2764 0.7669 0.7325; neighbours 1 S at 1.48 Å, 1 Li at 1.99 Å, 1 Mn at 2.21 Å
O ×2 at 0.2471 0.5314 0.9083; neighbours 1 S at 1.44 Å, 2 Li at 1.95–2.44 Å
O ×2 at 0.2389 0.0165 0.9103; neighbours 1 S at 1.43 Å, 1 Li at 1.92 Å
O ×2 at 0.2218 0.7407 0.2290; neighbours 1 S at 1.45 Å, 1 Mn at 2.19 Å
O ×2 at 0.1918 0.7682 0.5169; neighbours 1 S at 1.49 Å, 1 Mn at 1.93 Å
O ×2 at 0.2078 0.0145 0.5928; neighbours 1 S at 1.50 Å, 1 Mn at 1.91 Å
O ×2 at 0.0752 0.5127 0.2275; neighbours 1 S at 1.53 Å, 1 Mn at 1.96 Å, 1 Li at 2.05 Å
O ×2 at 0.0085 0.7200 0.3277; neighbours 1 S at 1.51 Å, 1 Mn at 1.96 Å, 1 Li at 2.30 Å
O ×2 at 0.0173 0.2457 0.3528; neighbours 1 S at 1.46 Å, 2 Li at 1.99–2.02 Å
O ×2 at 0.0090 0.0404 0.9889; neighbours 1 S at 1.47 Å, 1 Li at 2.00 Å, 1 Mn at 2.26 Å
Volume 135.7 Å³ per formula unit, formation energy -1.804 eV/atom

### LiMnS2O8
Space group P1 (No. 1), 36 atoms in the conventional cell
Cell: a = 8.146 Å, b = 8.164 Å, c = 8.784 Å, α = 116.67 °, β = 91.80 °, γ = 118.78 °
Li ×1 at 0.3419 0.6980 0.0539; neighbours 6 O at 1.95–2.25 Å
Li ×1 at 0.7454 0.9390 0.3772; neighbours 4 O at 1.86–2.10 Å
Li ×1 at 0.4373 0.1871 0.3651; neighbours 4 O at 1.86–2.08 Å
Mn ×1 at 0.1561 0.3195 0.4710; neighbours 6 O at 1.88–2.22 Å
Mn ×1 at 0.6463 0.2813 0.9288; neighbours 6 O at 1.87–2.17 Å
Mn ×1 at 0.8594 0.7031 0.5501; neighbours 6 O at 1.88–2.14 Å
S ×1 at 0.4704 0.4959 0.2434; neighbours 4 O at 1.43–1.53 Å
S ×1 at 0.7631 0.2104 0.2454; neighbours 4 O at 1.45–1.48 Å
S ×1 at 0.0466 0.8143 0.2718; neighbours 4 O at 1.44–1.51 Å
S ×1 at 0.9459 0.2125 0.7584; neighbours 4 O at 1.42–1.51 Å
S ×1 at 0.2485 0.7914 0.7526; neighbours 4 O at 1.43–1.51 Å
S ×1 at 0.5456 0.5003 0.7475; neighbours 4 O at 1.42–1.53 Å
O ×1 at 0.5052 0.6151 0.9019; neighbours 1 S at 1.42 Å, 1 Li at 2.04 Å
O ×1 at 0.0849 0.4180 0.9184; neighbours 1 S at 1.42 Å, 1 Li at 1.95 Å
O ×1 at 0.3551 0.3472 0.3036; neighbours 1 S at 1.46 Å, 1 Li at 1.98 Å, 1 Mn at 2.22 Å
O ×1 at 0.2971 0.8252 0.9263; neighbours 1 S at 1.43 Å, 1 Li at 1.96 Å
O ×1 at 0.6717 0.6799 0.3865; neighbours 1 S at 1.53 Å, 1 Mn at 1.94 Å, 1 Li at 1.94 Å
O ×1 at 0.3868 0.6060 0.2223; neighbours 1 S at 1.43 Å, 1 Li at 2.03 Å
O ×1 at 0.6471 0.9977 0.2273; neighbours 1 S at 1.45 Å, 2 Li at 1.86–2.25 Å
O ×1 at 0.9773 0.3124 0.3139; neighbours 1 S at 1.48 Å, 1 Mn at 1.94 Å
O ×1 at 0.2420 0.8892 0.2551; neighbours 1 S at 1.44 Å, 2 Li at 1.86–2.25 Å
O ×1 at 0.9779 0.0398 0.7243; neighbours 1 S at 1.46 Å, 1 Mn at 2.10 Å
O ×1 at 0.9408 0.2309 0.5969; neighbours 1 S at 1.49 Å, 1 Li at 1.99 Å, 1 Mn at 2.11 Å
O ×1 at 0.2867 0.6269 0.6182; neighbours 1 S at 1.51 Å, 1 Mn at 1.88 Å
O ×1 at 0.7066 0.3535 0.3714; neighbours 1 S at 1.48 Å, 1 Li at 1.93 Å, 1 Mn at 2.14 Å
O ×1 at 0.0411 0.7725 0.4211; neighbours 1 S at 1.49 Å, 1 Mn at 1.92 Å
O ×1 at 0.0092 0.9936 0.3210; neighbours 1 S at 1.51 Å, 1 Mn at 1.98 Å, 1 Li at 2.10 Å
O ×1 at 0.7374 0.1301 0.7650; neighbours 1 S at 1.51 Å, 1 Mn at 1.87 Å
O ×1 at 0.0318 0.6944 0.6894; neighbours 1 S at 1.50 Å, 1 Mn at 1.88 Å
O ×1 at 0.3617 0.9908 0.7488; neighbours 1 S at 1.45 Å, 1 Mn at 2.15 Å
O ×1 at 0.6329 0.3874 0.7696; neighbours 1 S at 1.48 Å, 1 Mn at 1.97 Å
O ×1 at 0.3563 0.3142 0.5896; neighbours 1 S at 1.53 Å, 1 Mn at 1.94 Å, 1 Li at 2.08 Å
O ×1 at 0.7258 0.1900 0.0717; neighbours 1 S at 1.46 Å, 1 Mn at 1.95 Å
O ×1 at 0.6749 0.6443 0.6873; neighbours 1 S at 1.47 Å, 1 Mn at 1.97 Å
O ×1 at 0.8908 0.6215 0.1090; neighbours 1 S at 1.44 Å, 1 Mn at 2.17 Å
O ×1 at 0.4986 0.3673 0.0771; neighbours 1 S at 1.47 Å, 1 Mn at 1.93 Å
Volume 144.7 Å³ per formula unit, formation energy -1.789 eV/atom